## FeHfO3 polymorphs (computed, machine-learned potential, ±0.8 kcal/mol)

A) Pnma, 56.7 Å³ per formula unit, relative energy 0.0 kcal/mol; a = 5.437 Å, b = 7.783 Å, c = 5.361 Å
   Hf (0.500, 0.500, 0.500): 6 O at 2.07–2.10 Å
   Fe (0.962, 0.250, 0.491): 4 O at 2.05–2.14 Å
   O (0.416, 0.750, 0.623): 2 Fe at 2.08–2.14 Å, 2 Hf at 2.10 Å
   O (0.171, 0.068, 0.667): 1 Fe at 2.05 Å, 2 Hf at 2.07–2.08 Å
B) Pnma, 56.3 Å³ per formula unit, relative energy 1.9 kcal/mol; a = 5.293 Å, b = 8.610 Å, c = 4.942 Å
   Hf (0.442, 0.250, 0.044): 6 O at 2.03–2.19 Å
   Fe (0.000, 0.500, 0.000): 6 O at 1.99–2.37 Å
   O (0.900, 0.750, 0.170): 2 Hf at 2.03–2.09 Å, 2 Fe at 2.37 Å
   O (0.714, 0.099, 0.196): 2 Fe at 1.99–2.06 Å, 2 Hf at 2.08–2.19 Å


## FeMoClO4 polymorphs (±1.1 kcal/mol)

A) P4/nmm, 115.9 Å³ per formula unit, relative energy 0.0 kcal/mol; a = 6.671 Å, c = 5.208 Å; origin choice 2
   Fe (0.250, 0.250, 0.726): 4 O at 1.95 Å, 2 Cl at 2.22–2.99 Å
   Mo (0.750, 0.250, 0.000): 4 O at 1.76 Å
   Cl (0.750, 0.750, 0.701): 2 Fe at 2.22–2.99 Å
   O (0.463, 0.750, 0.199): 1 Mo at 1.76 Å, 1 Fe at 1.95 Å

B) P4/nmm, 115.5 Å³ per formula unit, relative energy 0.0 kcal/mol; a = 6.678 Å, c = 5.181 Å; origin choice 2
   Fe (0.250, 0.250, 0.273): 4 O at 1.95 Å, 2 Cl at 2.22–2.96 Å
   Mo (0.250, 0.750, 0.000): 4 O at 1.76 Å
   Cl (0.250, 0.250, 0.702): 2 Fe at 2.22–2.96 Å
   O (0.963, 0.250, 0.200): 1 Mo at 1.76 Å, 1 Fe at 1.95 Å


## FeN2Cl5O polymorphs (±7 meV/atom)

A) P2_1/c, 202.9 Å³ per formula unit, relative energy 36 meV/atom; a = 7.725 Å, b = 6.921 Å, c = 15.273 Å, β = 96.5 °
   Fe: 1 O at 1.95 Å, 3 Cl at 2.17–2.18 Å
   N: 1 Cl at 1.46 Å
   Cl: 0 to 2 N at 1.46 Å, 0 to 1 Fe at 2.17–2.18 Å, 0 to 1 O at 1.66 Å
   O: 1 Cl at 1.66 Å, 1 Fe at 1.95 Å
B) P2_1/c, 191.5 Å³ per formula unit, relative energy 0 meV/atom; a = 7.031 Å, b = 10.790 Å, c = 11.497 Å, β = 118.6 °
   Fe: 1 N at 1.90 Å, 1 O at 2.07 Å, 3 Cl at 2.17 Å
   N: 1 Cl at 1.47–1.57 Å, 0 to 1 Fe at 1.90 Å
   Cl: 0 to 2 N at 1.47–1.57 Å, 0 to 1 Fe at 2.17 Å, 0 to 1 O at 1.57 Å
   O: 1 Cl at 1.57 Å, 1 Fe at 2.07 Å